## Crystal structure (computed, from a machine-learned potential, ±0.03 eV per atom)

CaCdO2
Space group P4/mmm (No. 123), 4 atoms in the conventional cell
Cell: a = 3.342 Å, c = 4.713 Å
Ca ×1 at 0.5000 0.5000 0.5000; neighbours 6 O at 2.36 Å
Cd ×1 at 0.0000 0.0000 0.0000; neighbours 6 O at 2.36 Å
O ×1 at 0.5000 0.5000 0.0000; neighbours 2 Ca at 2.36 Å, 4 Cd at 2.36 Å
O ×1 at 0.0000 0.0000 0.5000; neighbours 2 Cd at 2.36 Å, 4 Ca at 2.36 Å
Volume 52.6 Å³ per formula unit, formation energy -9.29 eV per formula unit